Relaxed crystal structure (computed, ±5 kJ/mol per atom)

### Nd2FeGe4
Space group Amm2 (No. 38), 14 atoms in the conventional cell
Cell: a = 4.148 Å, b = 4.253 Å, c = 16.002 Å
Nd ×2 at 0.0000 0.5000 0.3956
Nd ×2 at 0.5000 0.0000 0.1033
Fe ×2 at 0.0000 0.5000 0.1925
Ge ×2 at 0.0000 0.5000 0.0461
Ge ×2 at 0.5000 0.0000 0.4438
Ge ×2 at 0.0000 0.0000 0.2570
Ge ×2 at 0.5000 0.5000 0.2568
Volume 141.2 Å³ per formula unit, formation energy -449 kJ/mol